Relaxed crystal structures (computed, from a machine-learned potential, ±5 kJ/mol per atom)

### BeHfIr2
Space group Fm-3m (No. 225), 16 atoms in the conventional cell
Cell: a = 6.116 Å
Hf ×4 at 0.0000 0.5000 0.0000; neighbours 8 Ir at 2.65 Å, 6 Be at 3.06 Å, 12 Hf at 4.32 Å
Be ×4 at 0.0000 0.0000 0.0000; neighbours 8 Ir at 2.65 Å, 6 Hf at 3.06 Å
Ir ×8 at 0.7500 0.7500 0.2500; neighbours 4 Be at 2.65 Å, 4 Hf at 2.65 Å, 6 Ir at 3.06 Å
Volume 57.2 Å³ per formula unit, formation energy -273 kJ/mol

---

### BeHfO3
Space group P1 (No. 1), 5 atoms in the conventional cell
Cell: a = 3.204 Å, b = 4.064 Å, c = 4.854 Å, α = 67.22 °, β = 84.83 °, γ = 88.26 °
Hf ×1 at 0.0013 0.8620 0.7952; neighbours 6 O at 2.04–2.17 Å
Be ×1 at 0.4330 0.4494 0.4294; neighbours 3 O at 1.54–1.60 Å
O ×1 at 0.4726 0.7068 0.0967; neighbours 1 Be at 1.54 Å, 2 Hf at 2.08–2.11 Å
O ×1 at 0.0511 0.4345 0.6716; neighbours 1 Be at 1.60 Å, 2 Hf at 2.04–2.17 Å
O ×1 at 0.5420 0.0472 0.5071; neighbours 1 Be at 1.56 Å, 2 Hf at 2.04–2.09 Å
Volume 58.0 Å³ per formula unit, formation energy -1603 kJ/mol

---

### Be15Hf6Pd8
Space group Fm-3m (No. 225), 116 atoms in the conventional cell
Cell: a = 11.308 Å
Hf ×24 at 0.8008 0.0000 0.5000; neighbours 8 Be at 2.79–2.88 Å, 4 Pd at 2.82 Å, 4 Hf at 3.19 Å
Be ×32 at 0.8266 0.3266 0.8266; neighbours 3 Be at 2.31 Å, 3 Pd at 2.40 Å, 3 Hf at 2.79 Å
Be ×24 at 0.5000 0.7500 0.2500; neighbours 4 Be at 2.31 Å, 4 Pd at 2.45 Å, 4 Hf at 2.88 Å
Be ×4 at 0.0000 0.0000 0.0000; neighbours 8 Pd at 2.45 Å
Pd ×32 at 0.6252 0.1252 0.6252; neighbours 7 Be at 2.40–2.45 Å, 3 Hf at 2.82 Å, 3 Pd at 2.83 Å
Volume 361.5 Å³ per formula unit, formation energy -1429 kJ/mol